Crystal structures (computed, machine-learned potential, ±0.7 kcal/mol per atom)

### Li3CoCPO7
Space group P2_1 (No. 4), 26 atoms in the conventional cell
Cell: a = 4.752 Å, b = 6.453 Å, c = 8.498 Å, β = 92.23 °
Li ×2 at 0.1585 0.4078 0.1170; neighbours 4 O at 1.95–2.05 Å
Li ×2 at 0.6767 0.4372 0.3120; neighbours 4 O at 1.92–1.98 Å
Li ×2 at 0.2643 0.7117 0.3604; neighbours 5 O at 1.97–2.19 Å
Co ×2 at 0.6917 0.9949 0.2612; neighbours 5 O at 2.02–2.22 Å
P ×2 at 0.1858 0.2135 0.4290; neighbours 4 O at 1.52–1.55 Å
C ×2 at 0.3320 0.7842 0.0231; neighbours 3 O at 1.26–1.31 Å
O ×2 at 0.5764 0.8665 0.0517; neighbours 1 C at 1.29 Å, 1 Li at 1.96 Å, 1 Co at 2.02 Å
O ×2 at 0.7650 0.2798 0.1227; neighbours 1 C at 1.31 Å, 2 Li at 1.96–2.05 Å, 1 Co at 2.22 Å
O ×2 at 0.1872 0.7097 0.1300; neighbours 1 C at 1.26 Å, 2 Li at 1.96–1.98 Å
O ×2 at 0.3018 0.0192 0.3520; neighbours 1 P at 1.53 Å, 1 Li at 1.99 Å, 1 Co at 2.04 Å
O ×2 at 0.2805 0.4032 0.3388; neighbours 1 P at 1.52 Å, 3 Li at 1.92–2.00 Å
O ×2 at 0.7238 0.7230 0.3936; neighbours 1 P at 1.55 Å, 2 Li at 1.98–2.19 Å, 1 Co at 2.09 Å
O ×2 at 0.8607 0.1991 0.4210; neighbours 1 P at 1.55 Å, 2 Li at 1.97 Å, 1 Co at 2.04 Å
Volume 130.2 Å³ per formula unit, formation energy -657 kcal/mol

### Li2CoCPO7
Space group P2_1/m (No. 11), 24 atoms in the conventional cell
Cell: a = 4.846 Å, b = 6.116 Å, c = 8.137 Å, β = 93.86 °
Li ×4 at 0.7329 0.9960 0.2586; neighbours 6 O at 1.97–2.44 Å
Co ×2 at 0.7033 0.7500 0.8347; neighbours 6 O at 1.87–1.96 Å
P ×2 at 0.7801 0.2500 0.9186; neighbours 4 O at 1.52–1.55 Å
C ×2 at 0.7785 0.7500 0.5570; neighbours 3 O at 1.24–1.31 Å
O ×4 at 0.3230 0.9455 0.1844; neighbours 1 P at 1.52 Å, 1 Co at 1.87 Å, 1 Li at 2.06 Å
O ×2 at 0.5372 0.7500 0.6178; neighbours 1 C at 1.30 Å, 1 Co at 1.89 Å, 2 Li at 2.31 Å
O ×2 at 0.0249 0.2500 0.3242; neighbours 1 C at 1.31 Å, 1 Co at 1.91 Å, 2 Li at 2.14 Å
O ×2 at 0.3403 0.7500 0.9119; neighbours 1 P at 1.53 Å, 1 Co at 1.91 Å, 2 Li at 2.10 Å
O ×2 at 0.0985 0.2500 0.9478; neighbours 1 P at 1.55 Å, 1 Co at 1.96 Å, 2 Li at 2.44 Å
O ×2 at 0.8193 0.7500 0.4087; neighbours 1 C at 1.24 Å, 2 Li at 1.97 Å
Volume 120.3 Å³ per formula unit, formation energy -567 kcal/mol

### LiCoCPO7
Space group P2_1 (No. 4), 22 atoms in the conventional cell
Cell: a = 4.885 Å, b = 5.989 Å, c = 8.237 Å, β = 94.02 °
Li ×2 at 0.2607 0.0344 0.2575; neighbours 5 O at 1.90–2.22 Å
Co ×2 at 0.7030 0.7420 0.3285; neighbours 6 O at 1.79–1.95 Å
P ×2 at 0.7828 0.2473 0.4240; neighbours 4 O at 1.52–1.55 Å
C ×2 at 0.7872 0.7487 0.0555; neighbours 3 O at 1.21–1.33 Å
O ×2 at 0.3259 0.5525 0.6832; neighbours 1 P at 1.54 Å, 1 Co at 1.87 Å, 1 Li at 2.05 Å
O ×2 at 0.5448 0.7450 0.1135; neighbours 1 C at 1.31 Å, 1 Co at 1.88 Å
O ×2 at 0.0288 0.2662 0.8183; neighbours 1 C at 1.33 Å, 1 Co at 1.85 Å, 1 Li at 2.20 Å
O ×2 at 0.7061 0.4447 0.3086; neighbours 1 P at 1.55 Å, 1 Co at 1.79 Å
O ×2 at 0.3532 0.7617 0.4165; neighbours 1 P at 1.52 Å, 1 Co at 1.91 Å, 1 Li at 2.12 Å
O ×2 at 0.0949 0.2272 0.4589; neighbours 1 P at 1.54 Å, 1 Co at 1.95 Å, 1 Li at 2.22 Å
O ×2 at 0.8420 0.7334 0.9150; neighbours 1 C at 1.21 Å, 1 Li at 1.90 Å
Volume 120.2 Å³ per formula unit, formation energy -442 kcal/mol

### Li3CoCPO7
Space group P1 (No. 1), 52 atoms in the conventional cell
Cell: a = 6.338 Å, b = 8.403 Å, c = 9.769 Å, α = 96.00 °, β = 90.61 °, γ = 91.89 °
Li ×1 at 0.7577 0.8929 0.4076; neighbours 4 O at 1.87–2.09 Å
Li ×1 at 0.6444 0.9127 0.8912; neighbours 4 O at 1.88–2.33 Å
Li ×1 at 0.5036 0.7232 0.1813; neighbours 5 O at 1.99–2.32 Å
Li ×1 at 0.0009 0.7064 0.6230; neighbours 4 O at 1.96–2.05 Å
Li ×1 at 0.4402 0.7784 0.5887; neighbours 5 O at 1.97–2.18 Å
Li ×1 at 0.2451 0.6306 0.3919; neighbours 5 O at 1.94–2.35 Å
Li ×1 at 0.4679 0.2833 0.3749; neighbours 4 O at 2.06–2.09 Å
Li ×1 at 0.0165 0.2714 0.3685; neighbours 5 O at 2.03–2.25 Å
Li ×1 at 0.4796 0.2812 0.8613; neighbours 5 O at 2.05–2.22 Å
Li ×1 at 0.0135 0.2686 0.8617; neighbours 5 O at 2.01–2.25 Å
Li ×1 at 0.2700 0.0985 0.1033; neighbours 4 O at 1.89–2.23 Å
Li ×1 at 0.2307 0.1115 0.5973; neighbours 4 O at 1.89–2.12 Å
Co ×1 at 0.9969 0.7298 0.1472; neighbours 5 O at 2.00–2.25 Å
Co ×1 at 0.2666 0.6652 0.8922; neighbours 6 O at 1.98–2.29 Å
Co ×1 at 0.7585 0.3275 0.1031; neighbours 6 O at 2.00–2.30 Å
Co ×1 at 0.7586 0.3389 0.6082; neighbours 6 O at 2.01–2.26 Å
P ×1 at 0.7545 0.5895 0.3650; neighbours 4 O at 1.52–1.58 Å
P ×1 at 0.7675 0.5897 0.8698; neighbours 4 O at 1.52–1.55 Å
P ×1 at 0.2540 0.4036 0.1351; neighbours 4 O at 1.53–1.54 Å
P ×1 at 0.2585 0.4166 0.6344; neighbours 4 O at 1.51–1.55 Å
C ×1 at 0.2597 0.9583 0.3444; neighbours 3 O at 1.26–1.31 Å
C ×1 at 0.2404 0.9593 0.8330; neighbours 3 O at 1.28 Å
C ×1 at 0.7676 0.0379 0.1632; neighbours 3 O at 1.27–1.30 Å
C ×1 at 0.7204 0.0470 0.6603; neighbours 3 O at 1.27–1.30 Å
O ×1 at 0.2787 0.9325 0.4691; neighbours 1 C at 1.26 Å, 2 Li at 1.89–2.11 Å
O ×1 at 0.7721 0.8964 0.2064; neighbours 1 C at 1.30 Å, 2 Li at 1.97–2.20 Å, 1 Co at 2.07 Å
O ×1 at 0.2933 0.9350 0.9565; neighbours 1 C at 1.29 Å, 2 Li at 1.89–2.33 Å, 1 Co at 2.29 Å
O ×1 at 0.2478 0.8381 0.2478; neighbours 1 C at 1.31 Å, 2 Li at 1.99–2.35 Å, 1 Co at 2.00 Å
O ×1 at 0.6676 0.9082 0.6922; neighbours 1 C at 1.27 Å, 2 Li at 1.95–1.98 Å
O ×1 at 0.2082 0.8340 0.7468; neighbours 1 C at 1.29 Å, 2 Li at 1.99–2.17 Å, 1 Co at 2.15 Å
O ×1 at 0.9402 0.6959 0.4251; neighbours 1 P at 1.53 Å, 3 Li at 1.96–2.07 Å
O ×1 at 0.5574 0.6890 0.3870; neighbours 1 P at 1.53 Å, 4 Li at 2.03–2.18 Å
O ×1 at 0.9579 0.6859 0.9426; neighbours 1 P at 1.55 Å, 2 Co at 2.01–2.03 Å
O ×1 at 0.5781 0.6935 0.9073; neighbours 1 P at 1.53 Å, 1 Li at 1.90 Å, 1 Co at 1.98 Å
O ×1 at 0.2702 0.5733 0.0898; neighbours 1 P at 1.54 Å, 1 Li at 2.05 Å, 2 Co at 2.15–2.25 Å
O ×1 at 0.7883 0.5606 0.2049; neighbours 1 P at 1.58 Å, 2 Co at 2.04–2.10 Å, 1 Li at 2.32 Å
O ×1 at 0.2666 0.5784 0.5807; neighbours 1 P at 1.51 Å, 3 Li at 1.94–2.05 Å
O ×1 at 0.8056 0.5670 0.7145; neighbours 1 P at 1.53 Å, 1 Li at 1.96 Å, 1 Co at 2.09 Å
O ×1 at 0.2366 0.4175 0.2916; neighbours 1 P at 1.53 Å, 3 Li at 1.95–2.09 Å
O ×1 at 0.7377 0.4258 0.4171; neighbours 1 P at 1.52 Å, 2 Li at 2.07–2.25 Å, 1 Co at 2.08 Å
O ×1 at 0.2523 0.4346 0.7937; neighbours 1 P at 1.55 Å, 1 Co at 2.07 Å, 2 Li at 2.11–2.18 Å
O ×1 at 0.7403 0.4245 0.9197; neighbours 1 P at 1.52 Å, 1 Co at 2.05 Å, 2 Li at 2.05–2.25 Å
O ×1 at 0.0677 0.3026 0.0661; neighbours 1 P at 1.54 Å, 1 Co at 2.01 Å, 2 Li at 2.01–2.23 Å
O ×1 at 0.4436 0.3022 0.0879; neighbours 1 P at 1.54 Å, 1 Co at 2.00 Å, 2 Li at 2.02–2.22 Å
O ×1 at 0.4429 0.3097 0.5878; neighbours 1 P at 1.54 Å, 1 Co at 2.01 Å, 2 Li at 2.08–2.12 Å
O ×1 at 0.0677 0.3102 0.5763; neighbours 1 P at 1.55 Å, 1 Co at 2.01 Å, 2 Li at 2.02–2.04 Å
O ×1 at 0.7751 0.1626 0.2514; neighbours 1 C at 1.28 Å, 1 Li at 2.03 Å, 1 Co at 2.11 Å
O ×1 at 0.2553 0.1004 0.3078; neighbours 1 C at 1.28 Å, 3 Li at 2.00–2.17 Å
O ×1 at 0.7387 0.1680 0.7545; neighbours 1 C at 1.30 Å, 2 Li at 2.13–2.15 Å, 1 Co at 2.13 Å
O ×1 at 0.7526 0.0569 0.0367; neighbours 1 C at 1.27 Å, 1 Li at 1.88 Å, 1 Co at 2.30 Å
O ×1 at 0.2301 0.1004 0.7963; neighbours 1 C at 1.28 Å, 3 Li at 1.96–2.20 Å
O ×1 at 0.7539 0.0747 0.5359; neighbours 1 C at 1.28 Å, 1 Li at 1.87 Å, 1 Co at 2.26 Å
Volume 129.3 Å³ per formula unit, formation energy -656 kcal/mol

### Li3CoCPO7
Space group P1 (No. 1), 52 atoms in the conventional cell
Cell: a = 6.370 Å, b = 8.387 Å, c = 9.735 Å, α = 93.73 °, β = 90.71 °, γ = 94.26 °
Li ×1 at 0.6988 0.9328 0.3665; neighbours 4 O at 1.88–2.12 Å
Li ×1 at 0.7399 0.8936 0.8863; neighbours 4 O at 1.93–2.36 Å
Li ×1 at 0.5590 0.6988 0.1148; neighbours 4 O at 1.99–2.08 Å
Li ×1 at 0.9960 0.7392 0.6396; neighbours 5 O at 1.96–2.46 Å
Li ×1 at 0.5770 0.7073 0.6149; neighbours 4 O at 1.97–2.11 Å
Li ×1 at 0.7556 0.3691 0.1110; neighbours 5 O at 1.97–2.44 Å
Li ×1 at 0.4878 0.2739 0.3154; neighbours 5 O at 1.97–2.29 Å
Li ×1 at 0.0217 0.2757 0.3652; neighbours 4 O at 1.89–2.41 Å
Li ×1 at 0.5213 0.2330 0.9182; neighbours 4 O at 1.91–2.09 Å
Li ×1 at 0.9886 0.2744 0.8809; neighbours 5 O at 1.96–2.40 Å
Li ×1 at 0.2185 0.1244 0.1104; neighbours 4 O at 1.87–2.09 Å
Li ×1 at 0.3137 0.0866 0.6334; neighbours 3 O at 1.90–1.99 Å
Co ×1 at 0.0211 0.7559 0.1134; neighbours 6 O at 2.02–2.19 Å
Co ×1 at 0.2658 0.6655 0.4078; neighbours 6 O at 2.02–2.35 Å
Co ×1 at 0.2607 0.6374 0.8748; neighbours 5 O at 1.97–2.10 Å
Co ×1 at 0.7413 0.3313 0.5949; neighbours 6 O at 2.01–2.24 Å
P ×1 at 0.7667 0.5952 0.3621; neighbours 4 O at 1.52–1.55 Å
P ×1 at 0.7497 0.5734 0.8569; neighbours 4 O at 1.50–1.55 Å
P ×1 at 0.2408 0.4211 0.1424; neighbours 4 O at 1.53–1.55 Å
P ×1 at 0.2439 0.4076 0.6370; neighbours 4 O at 1.52–1.55 Å
C ×1 at 0.2359 0.9643 0.3530; neighbours 3 O at 1.27–1.31 Å
C ×1 at 0.2327 0.9608 0.8706; neighbours 3 O at 1.28 Å
C ×1 at 0.7194 0.0359 0.1351; neighbours 3 O at 1.27–1.32 Å
C ×1 at 0.7655 0.0387 0.6514; neighbours 3 O at 1.28 Å
O ×1 at 0.2725 0.9390 0.4779; neighbours 1 C at 1.27 Å, 1 Li at 1.90 Å, 1 Co at 2.35 Å
O ×1 at 0.7622 0.8885 0.1572; neighbours 1 C at 1.32 Å, 2 Li at 1.99–2.10 Å, 1 Co at 2.09 Å
O ×1 at 0.1990 0.9343 0.9977; neighbours 1 C at 1.29 Å, 1 Li at 1.87 Å, 1 Co at 2.19 Å
O ×1 at 0.2262 0.8375 0.2665; neighbours 1 C at 1.31 Å, 2 Co at 2.02–2.08 Å
O ×1 at 0.7695 0.8939 0.6879; neighbours 1 C at 1.29 Å, 3 Li at 1.94–2.05 Å
O ×1 at 0.2349 0.8440 0.7782; neighbours 1 C at 1.29 Å, 1 Co at 2.04 Å, 1 Li at 2.12 Å
O ×1 at 0.9559 0.6756 0.4434; neighbours 1 P at 1.52 Å, 1 Li at 1.96 Å, 1 Co at 2.02 Å
O ×1 at 0.5851 0.7038 0.3980; neighbours 1 P at 1.55 Å, 1 Co at 2.04 Å, 2 Li at 2.05–2.11 Å
O ×1 at 0.9456 0.6749 0.9163; neighbours 1 P at 1.54 Å, 2 Co at 2.03–2.10 Å, 1 Li at 2.36 Å
O ×1 at 0.5712 0.6813 0.9009; neighbours 1 P at 1.55 Å, 1 Co at 1.99 Å, 2 Li at 2.03–2.08 Å
O ×1 at 0.2641 0.5884 0.0827; neighbours 1 P at 1.55 Å, 1 Li at 2.04 Å, 2 Co at 2.09–2.18 Å
O ×1 at 0.8024 0.5909 0.2048; neighbours 1 P at 1.55 Å, 2 Li at 2.02–2.07 Å, 1 Co at 2.13 Å
O ×1 at 0.3020 0.5817 0.5996; neighbours 1 P at 1.55 Å, 2 Li at 1.97–2.46 Å, 1 Co at 2.05 Å
O ×1 at 0.7644 0.5614 0.6992; neighbours 1 P at 1.54 Å, 2 Li at 1.98–2.13 Å, 1 Co at 2.12 Å
O ×1 at 0.2264 0.4461 0.2999; neighbours 1 P at 1.54 Å, 2 Li at 2.00–2.29 Å, 1 Co at 2.06 Å
O ×1 at 0.7132 0.4226 0.3996; neighbours 1 P at 1.53 Å, 2 Li at 1.97–2.41 Å, 1 Co at 2.10 Å
O ×1 at 0.1932 0.4190 0.7918; neighbours 1 P at 1.54 Å, 1 Li at 1.96 Å, 1 Co at 1.97 Å
O ×1 at 0.7263 0.4111 0.9143; neighbours 1 P at 1.50 Å, 3 Li at 1.91–2.11 Å
O ×1 at 0.0496 0.3158 0.0852; neighbours 1 P at 1.53 Å, 3 Li at 1.97–2.02 Å
O ×1 at 0.4329 0.3255 0.1117; neighbours 1 P at 1.53 Å, 4 Li at 2.06–2.09 Å
O ×1 at 0.4259 0.3007 0.6089; neighbours 1 P at 1.53 Å, 1 Li at 1.91 Å, 1 Co at 2.01 Å
O ×1 at 0.0531 0.3295 0.5563; neighbours 1 P at 1.52 Å, 1 Li at 1.89 Å, 1 Co at 2.03 Å
O ×1 at 0.7048 0.1310 0.2410; neighbours 1 C at 1.27 Å, 3 Li at 2.01–2.44 Å
O ×1 at 0.2159 0.1022 0.3087; neighbours 1 C at 1.27 Å, 3 Li at 1.95–2.17 Å
O ×1 at 0.7855 0.1573 0.7421; neighbours 1 C at 1.28 Å, 1 Li at 2.02 Å, 1 Co at 2.14 Å
O ×1 at 0.6933 0.0737 0.0124; neighbours 1 C at 1.27 Å, 2 Li at 1.93–2.04 Å
O ×1 at 0.2691 0.1041 0.8355; neighbours 1 C at 1.28 Å, 3 Li at 1.99–2.40 Å
O ×1 at 0.7344 0.0701 0.5265; neighbours 1 C at 1.28 Å, 1 Li at 1.88 Å, 1 Co at 2.24 Å
Volume 129.4 Å³ per formula unit, formation energy -656 kcal/mol

### Li3CoCPO7
Space group P2_1/c (No. 14), 52 atoms in the conventional cell
Cell: a = 8.527 Å, b = 6.368 Å, c = 9.235 Å, β = 92.83 °
Li ×4 at 0.8886 0.7894 0.1402; neighbours 4 O at 1.87–2.32 Å
Li ×4 at 0.7034 0.5095 0.8951; neighbours 5 O at 1.96–2.35 Å
Li ×4 at 0.6267 0.2326 0.1370; neighbours 5 O at 1.98–2.13 Å
Co ×4 at 0.7528 0.0167 0.8569; neighbours 6 O at 2.07–2.18 Å
P ×4 at 0.5924 0.7688 0.1108; neighbours 4 O at 1.52–1.55 Å
C ×4 at 0.9461 0.2569 0.1079; neighbours 3 O at 1.27–1.30 Å
O ×4 at 0.9314 0.3199 0.2381; neighbours 1 C at 1.28 Å, 1 Li at 1.87 Å, 1 Co at 2.18 Å
O ×4 at 0.9142 0.7905 0.9327; neighbours 1 C at 1.30 Å, 1 Li at 1.94 Å, 1 Co at 2.09 Å
O ×4 at 0.8283 0.2420 0.0182; neighbours 1 C at 1.27 Å, 2 Li at 2.09–2.28 Å, 1 Co at 2.14 Å
O ×4 at 0.6926 0.9394 0.1851; neighbours 1 P at 1.52 Å, 3 Li at 1.96–1.99 Å
O ×4 at 0.6778 0.5597 0.1451; neighbours 1 P at 1.54 Å, 1 Co at 2.09 Å, 3 Li at 2.13–2.35 Å
O ×4 at 0.5775 0.2418 0.8441; neighbours 1 P at 1.53 Å, 2 Li at 1.98–2.06 Å, 1 Co at 2.07 Å
O ×4 at 0.5917 0.7988 0.9446; neighbours 1 P at 1.55 Å, 2 Li at 1.98–2.13 Å, 1 Co at 2.14 Å
Volume 125.2 Å³ per formula unit, formation energy -653 kcal/mol